Relaxed crystal structures (calculated, from a machine-learned potential, ±5 kJ/mol per atom)

LiYbP4O12
Space group C2/c (No. 15), 72 atoms in the conventional cell
Cell: a = 16.084 Å, b = 6.969 Å, c = 9.439 Å, β = 125.95 °
Li ×4 at 0.0000 0.2923 0.2500
Yb ×4 at 0.0000 0.2045 0.7500
P ×8 at 0.3629 0.0508 0.3841
P ×8 at 0.6455 0.3520 0.6938
O ×8 at 0.1280 0.1175 0.0230
O ×8 at 0.3442 0.8726 0.2648
O ×8 at 0.7453 0.9247 0.6485
O ×8 at 0.9360 0.4983 0.0737
O ×8 at 0.1130 0.7164 0.1847
O ×8 at 0.0683 0.0801 0.2208
Volume 214.1 Å³ per formula unit, formation energy -4779 kJ/mol

HfZrRu2
Space group Fm-3m (No. 225), 16 atoms in the conventional cell
Cell: a = 6.462 Å
Hf ×4 at 0.0000 0.0000 0.0000
Zr ×4 at 0.5000 0.0000 0.0000
Ru ×8 at 0.7500 0.7500 0.7500
Volume 67.5 Å³ per formula unit, formation energy -297 kJ/mol

WO3
Space group P2_1/c (No. 14), 16 atoms in the conventional cell
Cell: a = 5.282 Å, b = 5.152 Å, c = 7.639 Å, β = 91.74 °
W ×4 at 0.2562 0.2263 0.2878
O ×4 at 0.5440 0.4627 0.7896
O ×4 at 0.0342 0.9632 0.2888
O ×4 at 0.2517 0.3264 0.5071
Volume 51.9 Å³ per formula unit, formation energy -851 kJ/mol

Sr3Co2N4
Space group Pnna (No. 52), 36 atoms in the conventional cell
Cell: a = 5.874 Å, b = 9.841 Å, c = 9.391 Å
Sr ×8 at 0.1106 0.1561 0.4166
Sr ×4 at 0.2500 0.5000 0.4014
Co ×4 at 0.2500 0.5000 0.7314
Co ×4 at 0.1568 0.2500 0.7500
N ×8 at 0.3617 0.3534 0.6235
N ×8 at 0.0050 0.4085 0.8287
Volume 135.7 Å³ per formula unit, formation energy -319 kJ/mol

La2Ga4O9
Space group Pbam (No. 55), 30 atoms in the conventional cell
Cell: a = 7.698 Å, b = 8.672 Å, c = 5.856 Å
La ×4 at 0.6509 0.1818 0.0000
Ga ×4 at 0.5000 0.5000 0.2557
Ga ×4 at 0.6402 0.8341 0.5000
O ×2 at 0.5000 0.0000 0.5000
O ×8 at 0.6012 0.7207 0.2395
O ×4 at 0.6448 0.4255 0.5000
O ×4 at 0.6629 0.4515 0.0000
Volume 195.5 Å³ per formula unit, formation energy -3922 kJ/mol

NaCu2ErF8
Space group I422 (No. 97), 24 atoms in the conventional cell
Cell: a = 5.325 Å, c = 10.219 Å
Na ×2 at 0.0000 0.0000 0.5000
Er ×2 at 0.5000 0.5000 0.5000
Cu ×4 at 0.0000 0.5000 0.2500
F ×16 at 0.1703 0.3080 0.1216
Volume 144.9 Å³ per formula unit, formation energy -3408 kJ/mol

LaCeAl2O6
Space group R32 (No. 155), 30 atoms in the conventional cell
Cell: a = 5.332 Å, c = 12.999 Å
La ×3 at 0.3333 0.6667 0.6667
Ce ×3 at 0.6667 0.3333 0.8333
Al ×6 at 0.6667 0.3333 0.5834
O ×9 at 0.2023 0.8690 0.8333
O ×9 at 0.0000 0.5323 0.0000
Volume 106.7 Å³ per formula unit, formation energy -3606 kJ/mol

CuTm2O4
Space group I4/mmm (No. 139), 14 atoms in the conventional cell
Cell: a = 3.815 Å, c = 11.335 Å
Tm ×4 at 0.5000 0.5000 0.1499
Cu ×2 at 0.0000 0.0000 0.0000
O ×4 at 0.5000 0.0000 0.2500
O ×4 at 0.0000 0.5000 0.0000
Volume 82.5 Å³ per formula unit, formation energy -2034 kJ/mol

Relaxed crystal structures (±1.2 kcal/mol per atom)

TiH14O6F6
Space group P2_1 (No. 4), 54 atoms in the conventional cell
Cell: a = 5.496 Å, b = 17.417 Å, c = 6.206 Å, β = 110.15 °
Ti ×2; neighbours 4 F at 1.85–2.69 Å, 4 O at 1.91–2.04 Å
H ×2; neighbours 1 H at 0.74 Å
H ×2; neighbours 1 H at 0.74 Å
H ×2; neighbours 1 O at 0.98 Å
H ×2; neighbours 1 O at 1.00 Å
H ×2; neighbours 1 F at 0.95 Å
H ×2; neighbours 1 F at 0.94 Å
H ×2; neighbours 1 O at 1.04 Å
H ×2; neighbours 1 O at 1.02 Å
H ×2; neighbours 1 H at 0.74 Å
H ×2; neighbours 1 H at 0.74 Å
H ×2; neighbours 1 H at 0.74 Å
H ×2; neighbours 1 H at 0.74 Å
H ×2; neighbours 1 H at 0.74 Å
H ×2; neighbours 1 H at 0.74 Å
O ×2; neighbours 1 O at 1.45 Å, 1 Ti at 2.04 Å
O ×2; neighbours 1 O at 1.44 Å, 1 Ti at 1.95 Å
O ×2; neighbours 2 H at 0.98–1.04 Å, 1 O at 1.44 Å
O ×2; neighbours 2 H at 1.00 Å, 1 O at 1.45 Å
O ×2; neighbours 1 F at 1.46 Å, 1 Ti at 1.91 Å
O ×2; neighbours 1 F at 1.45 Å, 1 Ti at 1.96 Å
F ×2; neighbours 1 Ti at 1.85 Å
F ×2; neighbours 1 Ti at 1.88 Å
F ×2; neighbours 1 H at 0.94 Å
F ×2; neighbours 1 H at 0.95 Å
F ×2; neighbours 1 O at 1.46 Å, 1 Ti at 2.69 Å
F ×2; neighbours 1 O at 1.45 Å, 1 Ti at 2.62 Å
Volume 278.9 Å³ per formula unit, formation energy -524 kcal/mol

---

LiBa2V2Si4O14
Space group C2 (No. 5), 46 atoms in the conventional cell
Cell: a = 5.414 Å, b = 15.616 Å, c = 7.225 Å, β = 90.53 °
Ba ×2; neighbours 11 O at 2.85–3.36 Å
Ba ×2; neighbours 11 O at 2.42–3.57 Å
Li ×2; neighbours 4 O at 1.90–1.93 Å
V ×2; neighbours 5 O at 1.59–2.04 Å
V ×2; neighbours 5 O at 1.73–2.09 Å
Si ×4; neighbours 4 O at 1.59–1.63 Å
Si ×4; neighbours 4 O at 1.59–1.69 Å
O ×4; neighbours 1 Si at 1.61 Å, 1 Li at 1.90 Å, 1 V at 2.09 Å, 2 Ba at 2.85–3.57 Å
O ×4; neighbours 1 Si at 1.62 Å, 1 V at 2.02 Å, 2 Ba at 2.67–2.94 Å
O ×4; neighbours 1 Si at 1.62 Å, 1 Li at 1.93 Å, 1 V at 2.04 Å, 2 Ba at 2.86–3.57 Å
O ×4; neighbours 1 Si at 1.62 Å, 1 V at 2.04 Å, 2 Ba at 2.65–2.93 Å
O ×4; neighbours 2 Si at 1.59 Å
O ×2; neighbours 1 V at 1.59 Å, 1 Ba at 3.36 Å
O ×2; neighbours 1 V at 1.73 Å, 1 Ba at 2.42 Å
O ×2; neighbours 2 Si at 1.63 Å, 2 Ba at 2.95 Å
O ×2; neighbours 2 Si at 1.69 Å, 2 Ba at 2.80 Å
Volume 305.4 Å³ per formula unit, formation energy -1568 kcal/mol

---

LiFe2P2O8
Space group Pc (No. 7), 26 atoms in the conventional cell
Cell: a = 8.533 Å, b = 5.193 Å, c = 8.571 Å, β = 112.25 °
Li ×2; neighbours 4 O at 1.95–1.99 Å
Fe ×2; neighbours 4 O at 1.98–2.01 Å
Fe ×2; neighbours 5 O at 1.86–2.10 Å
P ×2; neighbours 4 O at 1.53 Å
P ×2; neighbours 4 O at 1.52–1.56 Å
O ×2; neighbours 1 P at 1.53 Å, 1 Li at 1.97 Å, 1 Fe at 1.98 Å
O ×2; neighbours 1 P at 1.52 Å, 1 Fe at 1.88 Å
O ×2; neighbours 1 P at 1.54 Å, 1 Li at 1.95 Å, 1 Fe at 1.98 Å
O ×2; neighbours 1 P at 1.53 Å, 1 Li at 1.99 Å, 1 Fe at 2.01 Å
O ×2; neighbours 1 P at 1.54 Å, 1 Li at 1.97 Å, 1 Fe at 2.03 Å
O ×2; neighbours 1 P at 1.56 Å, 2 Fe at 1.98–2.10 Å
O ×2; neighbours 1 P at 1.52 Å, 1 Fe at 1.89 Å
O ×2; neighbours 1 P at 1.53 Å, 1 Fe at 1.86 Å
Volume 175.8 Å³ per formula unit, formation energy -676 kcal/mol

---

KEuTiO4
Space group Pbcm (No. 57), 28 atoms in the conventional cell
Cell: a = 12.960 Å, b = 5.440 Å, c = 5.364 Å
K ×4; neighbours 9 O at 2.68–3.23 Å
Eu ×4; neighbours 9 O at 2.22–3.19 Å
Ti ×4; neighbours 6 O at 1.74–2.42 Å
O ×4; neighbours 5 Eu at 2.22–3.19 Å, 1 Ti at 2.42 Å
O ×4; neighbours 1 Ti at 1.74 Å, 5 K at 2.68–2.79 Å
O ×4; neighbours 2 Ti at 1.95 Å, 2 Eu at 2.46 Å, 2 K at 2.92 Å
O ×4; neighbours 2 Ti at 1.96 Å, 2 Eu at 2.41 Å, 2 K at 3.23 Å
Volume 94.5 Å³ per formula unit, formation energy -508 kcal/mol